Isostructural QZrF7, Q = La, Ce, Pr, Nd, Sm, Eu, Gd, Tb, Dy, Ho, Er, Tm, Yb and Lu, P2_1 (No. 4) (computed, ±0.03 eV/atom)

compound,a (Å),b (Å),c (Å),β (°),Q–F distance (Å),formation energy (eV/atom)
LaZrF7,6.331,5.860,8.497,102.3,2.31,-4.158
CeZrF7,6.278,5.831,8.440,102.3,2.29,-4.143
PrZrF7,6.231,5.833,8.397,102.4,2.27,-4.131
NdZrF7,6.195,5.819,8.367,102.3,2.25,-4.135
SmZrF7,6.146,5.800,8.312,102.7,2.23,-4.135
EuZrF7,6.124,5.779,8.283,102.7,2.21,-4.034
GdZrF7,6.099,5.762,8.255,102.7,2.20,-4.140
TbZrF7,6.070,5.752,8.226,102.9,2.19,-4.145
DyZrF7,6.035,5.755,8.202,102.9,2.18,-4.155
HoZrF7,6.007,5.744,8.177,102.9,2.17,-4.160
ErZrF7,5.991,5.725,8.153,102.9,2.16,-4.166
TmZrF7,5.964,5.721,8.132,103.0,2.15,-4.158
YbZrF7,5.942,5.722,8.118,103.2,2.13,-4.081
LuZrF7,5.937,5.681,8.093,103.2,2.13,-4.148

Isostructural A2B, A = Cr, Mn, Fe, Co and Ni, I4/mcm (No. 140) (±0.05 eV per atom)

| compound | a (Å) | c (Å) | volume per formula unit (Å³) | formation energy (eV per formula unit) |
| --- | --- | --- | --- | --- |
| Cr2B | 5.164 | 4.291 | 28.6 | -0.98 |
| Mn2B | 5.081 | 4.193 | 27.1 | -1.00 |
| Fe2B | 5.066 | 4.238 | 27.2 | -0.68 |
| Co2B | 4.954 | 4.223 | 25.9 | -0.63 |
| Ni2B | 4.949 | 4.242 | 26.0 | -0.84 |

Isostructural Q2Cr3O12, Q = Mn, Fe, Co, Ni and Cu, P2_1/c (No. 14) (±0.03 eV/atom)

compound   a (Å)  b (Å)  c (Å)   β (°)  volume per formula unit (Å³)  Q–O distance (Å)  formation energy from the elements (eV/atom)
Mn2Cr3O12  8.777  8.967  14.509  125.6  232.2                         1.87              -1.689
Fe2Cr3O12  8.721  8.992  14.857  125.2  238.1                         1.95              -1.597
Co2Cr3O12  8.367  8.654  14.262  125.0  211.6                         1.84              -1.419
Ni2Cr3O12  8.402  8.770  14.349  124.8  217.0                         1.82              -1.343
Cu2Cr3O12  8.435  8.870  14.374  124.9  220.6                         1.92              -1.154

Isostructural Cr3T2O12, T = Ti, Mn, Fe, Co and Cu, Pbcn (No. 60)

| compound | a (Å) | b (Å) | c (Å) | T–O distance (Å) | formation energy from the elements (eV/atom) |
| --- | --- | --- | --- | --- | --- |
| Cr3Ti2O12 | 12.253 | 9.008 | 9.058 | 1.79 | -2.152 |
| Cr3Mn2O12 | 11.860 | 8.898 | 9.150 | 1.87 | -1.684 |
| Cr3Fe2O12 | 12.195 | 8.972 | 8.979 | 1.95 | -1.595 |
| Cr3Co2O12 | 11.703 | 8.620 | 8.627 | 1.85 | -1.414 |
| Cr3Cu2O12 | 11.842 | 8.811 | 8.776 | 1.93 | -1.143 |

Isostructural J2CrTi3P6O24, J = Mn, Fe, Co and Ni, R3 (No. 146)

Mn2CrTi3P6O24: a 8.534 Å; c 20.809 Å; formation energy from the elements -2.707 eV/atom. Fe2CrTi3P6O24: a 8.536 Å; c 20.474 Å; formation energy from the elements -2.616 eV/atom. Co2CrTi3P6O24: a 8.519 Å; c 20.418 Å; formation energy from the elements -2.590 eV/atom. Ni2CrTi3P6O24: a 8.507 Å; c 20.277 Å; formation energy from the elements -2.576 eV/atom.

Isostructural Co2Ti3EP6O24, E = V, Cr, Mn, Fe and Ni, R3 (No. 146) (±3 kJ/mol per atom)

compound: Co2Ti3VP6O24, Co2Ti3CrP6O24, Co2Ti3MnP6O24, Co2Ti3FeP6O24, Co2Ti3NiP6O24
a (Å): 8.539, 8.519, 8.554, 8.536, 8.505
c (Å): 20.449, 20.418, 20.429, 20.393, 20.393
volume per formula unit (Å³): 430.2, 427.7, 431.5, 428.9, 425.9
formation energy (kJ/mol): -9058, -8996, -8985, -8855, -8806